Crystal structure (computed, from a machine-learned potential, ±0.05 eV per atom)

### Ce2Rh4Sb3
Space group P4/mmm (No. 123), 9 atoms in the conventional cell
Cell: a = 4.344 Å, c = 9.548 Å
Ce ×1 at 0.0000 0.0000 0.5000; neighbours 8 Rh at 2.89 Å, 6 Sb at 3.07–3.40 Å, 4 Ce at 4.34 Å
Ce ×1 at 0.5000 0.5000 0.0000; neighbours 8 Sb at 3.37 Å, 8 Rh at 3.60 Å, 4 Ce at 4.34 Å
Sb ×2 at 0.0000 0.0000 0.1442; neighbours 4 Rh at 2.64 Å, 1 Sb at 2.75 Å, 5 Ce at 3.37–3.40 Å
Sb ×1 at 0.5000 0.5000 0.5000; neighbours 8 Rh at 2.89 Å, 4 Ce at 3.07 Å
Rh ×4 at 0.0000 0.5000 0.6996; neighbours 4 Sb at 2.64–2.89 Å, 4 Ce at 2.89–3.60 Å, 4 Rh at 3.07 Å
Volume 180.2 Å³ per formula unit, formation energy -6.40 eV per formula unit